Lowest-energy products of mixtures of solids, 0 K (calculated, machine-learned potential)

B2O3 + Au2O3: no products of lower energy found
SrCl2 + IrCl3: no products of lower energy found
3 As2O5 + 10 Dy -> 6 As + 5 Dy2O3   -68.60 ± 0.6 eV
TlF + XeF2 -> Xe + TlF3   -2.66 ± 0.1 eV
ErI3 + InI3: no products of lower energy found
ZnSe + Y2Se3: no products of lower energy found

* * *

Li2O + Pt: no products of lower energy found

ZrCl4 + In: no products of lower energy found

Ag2S + Eu = 2 Ag + EuS
Formation energies (eV): Ag2S -0.31; Eu 0.00; Ag 0.00; EuS -4.96.
ΔE = 2×(0.00) + 1×(-4.96) − 1×(-0.31) − 1×(0.00) = -4.65 ± 0.14 eV

CeS2 + Nd = CeS + NdS
Formation energies (eV): CeS2 -6.351; Nd 0.000; CeS -4.753; NdS -4.745.
ΔE = 1×(-4.753) + 1×(-4.745) − 1×(-6.351) − 1×(0.000) ≈ -3.15 ± 0.14 eV

SiO2 + V2O5: no products of lower energy found

FeF2 + InF3: no products of lower energy found

TlCl + Ga: no products of lower energy found

P3N5 + YN: no products of lower energy found

* * *

4 Sb2Se3 + 15 Nd2Se3 -> 8 Sb + 3 Nd10Se19
Formation energies (kJ/mol): Sb2Se3 −134; Nd2Se3 −1064; Sb 0; Nd10Se19 −5534.
ΔE = 8×(0) + 3×(−5534) − 4×(−134) − 15×(−1064) = −106 ± 150 kJ/mol

YBr3 + In: no products of lower energy found

3 SiBr4 + 4 Ac -> 3 Si + 4 AcBr3
Formation energies (kJ/mol): SiBr4 −450.3; Ac 0.0; Si 0.0; AcBr3 −920.4.
ΔE = 3×(0.0) + 4×(−920.4) − 3×(−450.3) − 4×(0.0) ≈ −2331 ± 40 kJ/mol

GeS2 + Th -> Ge + ThS2
Formation energies (kJ/mol): GeS2 −127.6; Th 0.0; Ge 0.0; ThS2 −667.3.
ΔE = 1×(0.0) + 1×(−667.3) − 1×(−127.6) − 1×(0.0) ≈ −540 ± 30 kJ/mol

* * *

Eu2S3 + Tb ⟶ 2 EuS + TbS
Formation energies (eV): Eu2S3 -10.059; Tb 0.000; EuS -4.955; TbS -4.606.
ΔE = 2×(-4.955) + 1×(-4.606) − 1×(-10.059) − 1×(0.000) ≈ -4.46 ± 0.2 eV

La2O3 + Ru: no products of lower energy found

* * *

TbCl3 + V: no products of lower energy found

5 CuTe + 2 SnTe → Cu5Sn2Te7
Formation energies (kJ/mol): CuTe −25; SnTe −57; Cu5Sn2Te7 −280.
ΔE = 1×(−280) − 5×(−25) − 2×(−57) = −41 ± 40 kJ/mol

* * *

WBr6 + SnBr4: no products of lower energy found
SrSe + Zr: no products of lower energy found
GeCl4 + 2 Fe → Ge + 2 FeCl2   -143 ± 13 kJ/mol
Gd2S3 + Os: no products of lower energy found